Crystal structures of BaTbEuSnO6 (calculated, from a machine-learned potential, ±1.5 kcal/mol)

1) P4_2, 143.9 Å³ per formula unit, relative energy 0.0 kcal/mol; a = 8.330 Å, c = 8.295 Å
   Ba: 10 O at 2.59–3.04 Å
   Tb: 6 O at 2.20–2.33 Å
   Eu: 8 O at 2.28–2.94 Å
   Sn: 6 O at 2.03–2.14 Å
   O: 1 Sn at 2.03–2.14 Å, 1 Tb at 2.20–2.33 Å, 1 to 2 Ba at 2.59–3.04 Å, 1 to 2 Eu at 2.28–2.94 Å

2) F-43m, 144.5 Å³ per formula unit, relative energy 27.2 kcal/mol; a = 8.330 Å
   Ba: 12 O at 2.95 Å
   Tb: 6 O at 2.13 Å
   Eu: 12 O at 2.95 Å
   Sn: 6 O at 2.04 Å
   O: 1 Sn at 2.04 Å, 1 Tb at 2.13 Å, 2 Ba at 2.95 Å, 2 Eu at 2.95 Å

* * *

Median bond lengths in relaxed crystals

bond: Tb(III)–F, Tb(III)–F
neighbours: 6, 8
average length, median (Å): 2.19, 2.29
average length, middle 80% (Å): 2.18–2.20, 2.28–2.33
crystals: 5, 5
example: Cs2NaTbF6, TbZrF7

* * *

Relaxed crystal structure (±0.7 kcal/mol per atom)

Tb2F15
Space group P-1 (No. 2), 34 atoms in the conventional cell
Cell: a = 7.922 Å, b = 8.151 Å, c = 9.517 Å, α = 69.92 °, β = 69.17 °, γ = 88.48 °
Tb ×2 at 0.4101 0.1895 0.8895
Tb ×2 at 0.6068 0.2575 0.2175
F ×2 at 0.3948 0.2818 0.4337
F ×2 at 0.0224 0.1239 0.6853
F ×2 at 0.0332 0.4159 0.3409
F ×2 at 0.3522 0.9293 0.0923
F ×2 at 0.6589 0.0085 0.1891
F ×2 at 0.8779 0.8221 0.9811
F ×2 at 0.1885 0.2911 0.7989
F ×2 at 0.4322 0.4707 0.8385
F ×2 at 0.5675 0.2827 0.6632
F ×2 at 0.6166 0.9348 0.5839
F ×2 at 0.7833 0.2465 0.3177
F ×2 at 0.8474 0.4674 0.6493
F ×2 at 0.9164 0.0497 0.6266
F ×2 at 0.2115 0.6487 0.0009
F ×2 at 0.4287 0.2397 0.0940
Volume 268.1 Å³ per formula unit, formation energy -758 kcal/mol

* * *

Mixtures of solids and their lowest-energy products at 0 K

TbF3 + CrF3: no products of lower energy found
HgS + ZnS: no products of lower energy found

* * *

TbF3 + Ni: no products of lower energy found
La2O3 + Zn: no products of lower energy found
CdS + Tl: no products of lower energy found
EuSe + Na2Se: no products of lower energy found
H2S + 2 Cs = H2 + Cs2S   -306 ± 30 kJ/mol
TmCl3 + V: no products of lower energy found
LiI + NiI2: no products of lower energy found
EuCl3 + HgCl2: no products of lower energy found
2 HfO2 + La2O3 = La2Hf2O7   -109 ± 18 kJ/mol
CrI3 + Ni: no products of lower energy found

* * *

TbF3 + Zn: no products of lower energy found
HgTe + Ag2Te: no products of lower energy found
Er2Te3 + Ga2Te3: no products of lower energy found
Sm2Se3 + Mg ⟶ MgSe + 2 SmSe   -115 ± 20 kJ/mol

* * *

Crystal structures of Tb2F15 (±7 meV/atom)

A) C2/c, 257.6 Å³ per formula unit, energy above the lowest 252 meV/atom; a = 11.567 Å, b = 12.041 Å, c = 8.147 Å, β = 114.8 °
   Tb: 8 to 9 F at 1.96–2.93 Å
   F: 1 to 2 Tb at 1.96–2.93 Å
B) P-1, 268.1 Å³ per formula unit, energy above the lowest 0 meV/atom; a = 7.922 Å, b = 8.151 Å, c = 9.517 Å, α = 69.9 °, β = 69.2 °, γ = 88.5 °
   Tb: 7 to 8 F at 1.94–2.25 Å
   F: 0 to 2 Tb at 1.94–2.25 Å

* * *

Reactions of solids, 0 K

3 TbF3 + TlF = TlTb3F10   -0.15 ± 0.1 eV
ZrF4 + 3 PbF2 = Pb3ZrF10   -0.38 ± 0.1 eV
Li2O + PdO = Li2PdO2   -0.33 ± 0.08 eV
LaI3 + 3 SrI2 = Sr3LaI9   0.25 ± 0.09 eV
11 MgO + 2 MnO = Mg11Mn2O13   0.35 ± 0.4 eV
Si3N4 + PrN = PrSi3N5   -0.73 ± 0.3 eV